Mixtures of solids and their lowest-energy products at 0 K (computed, machine-learned potential)

Ho2Se3 + 2 Pm ⟶ Ho + HoSe + 2 PmSe   -2.02 ± 0.3 eV
PbF4 + Hf ⟶ Pb + HfF4   -10.77 ± 0.12 eV
Er2O3 + Ac2O3: no products of lower energy found